Relaxed crystal structures (computed, from a machine-learned potential, ±0.05 eV/atom)

FeVSe
Space group F-43m (No. 216), 12 atoms in the conventional cell
Cell: a = 5.542 Å
V ×4 at 0.7500 0.2500 0.2500; neighbours 4 Fe at 2.40 Å, 6 Se at 2.77 Å
Fe ×4 at 0.5000 0.0000 0.0000; neighbours 4 Se at 2.40 Å, 4 V at 2.40 Å
Se ×4 at 0.7500 0.7500 0.2500; neighbours 4 Fe at 2.40 Å, 6 V at 2.77 Å
Volume 42.6 Å³ per formula unit, formation energy -0.180 eV/atom
Same arrangement of atoms: RuPbTe, TiRuSb, NbCoSb, TiPtGe

Fe2Si
Space group P-3m1 (No. 164), 6 atoms in the conventional cell
Cell: a = 3.929 Å, c = 4.851 Å
Fe ×2 at 0.3333 0.6667 0.6794; neighbours 5 Si at 2.37–2.44 Å, 9 Fe at 2.43–2.86 Å
Fe ×1 at 0.0000 0.0000 0.5000; neighbours 8 Fe at 2.43 Å, 6 Si at 2.74 Å
Fe ×1 at 0.0000 0.0000 0.0000; neighbours 8 Fe at 2.43–2.75 Å, 6 Si at 2.43 Å
Si ×2 at 0.6667 0.3333 0.8181; neighbours 11 Fe at 2.37–2.74 Å
Volume 32.4 Å³ per formula unit, formation energy -0.269 eV/atom
Same arrangement of atoms: Fe2Ge